Crystal structures (computed, machine-learned potential, ±0.05 eV/atom)

### AuH24C8P2I
Space group Cmcm (No. 63), 144 atoms in the conventional cell
Cell: a = 11.086 Å, b = 20.239 Å, c = 7.447 Å
P ×8 at 0.6671 0.1437 0.7500; neighbours 3 C at 1.80 Å, 1 Au at 2.36 Å
H ×8 at 0.7177 0.0083 0.7500; neighbours 1 C at 1.09 Å
H ×16 at 0.1059 0.4631 0.6313; neighbours 1 C at 1.09 Å
H ×16 at 0.8438 0.1606 0.9274; neighbours 1 C at 1.09 Å
H ×16 at 0.7893 0.0780 0.9517; neighbours 1 C at 1.09 Å
H ×16 at 0.7144 0.1439 0.0634; neighbours 1 C at 1.09 Å
H ×16 at 0.5992 0.2469 0.8705; neighbours 1 C at 1.09 Å
H ×8 at 0.7378 0.2543 0.7500; neighbours 1 C at 1.09 Å
Au ×4 at 0.5000 0.0711 0.7500; neighbours 2 C at 2.09 Å, 2 P at 2.36 Å
C ×8 at 0.1235 0.4930 0.7500; neighbours 3 H at 1.09 Å, 1 Au at 2.09 Å
C ×16 at 0.7636 0.1298 0.9424; neighbours 3 H at 1.09 Å, 1 P at 1.81 Å
C ×8 at 0.6479 0.2321 0.7500; neighbours 3 H at 1.09 Å, 1 P at 1.80 Å
I ×4 at 0.0000 0.2846 0.7500
Volume 417.7 Å³ per formula unit, formation energy -0.178 eV/atom

### AuH12C4N
Space group P4/nmm (No. 129), 36 atoms in the conventional cell, origin choice 2
Cell: a = 7.572 Å, c = 5.455 Å
H ×16 at 0.8683 0.0937 0.2721; neighbours 1 C at 1.09 Å
H ×8 at 0.7500 0.9739 0.0407; neighbours 1 C at 1.09 Å
Au ×2 at 0.7500 0.7500 0.6317
C ×8 at 0.7500 0.0901 0.1589; neighbours 3 H at 1.09 Å, 1 N at 1.49 Å
N ×2 at 0.7500 0.2500 0.0000; neighbours 4 C at 1.49 Å
Volume 156.4 Å³ per formula unit, formation energy -0.025 eV/atom

### AuHC4N4O2
Space group P2_1 (No. 4), 24 atoms in the conventional cell
Cell: a = 6.532 Å, b = 7.597 Å, c = 7.549 Å, β = 92.53 °
H ×2 at 0.4797 0.5110 0.7496; neighbours 1 O at 1.02 Å
Au ×2 at 0.0189 0.5015 0.2493; neighbours 4 C at 1.98 Å
C ×2 at 0.8766 0.0729 0.5088; neighbours 1 N at 1.16 Å, 1 Au at 2.00 Å
C ×2 at 0.0904 0.9239 0.9874; neighbours 1 N at 1.16 Å, 1 Au at 1.98 Å
C ×2 at 0.7634 0.6357 0.2850; neighbours 1 N at 1.16 Å, 1 Au at 1.98 Å
C ×2 at 0.2735 0.3646 0.2103; neighbours 1 N at 1.16 Å, 1 Au at 1.99 Å
N ×2 at 0.8242 0.1176 0.3670; neighbours 1 C at 1.16 Å
N ×2 at 0.1521 0.8722 0.1241; neighbours 1 C at 1.16 Å
N ×2 at 0.6154 0.7145 0.3098; neighbours 1 C at 1.16 Å
N ×2 at 0.4206 0.2859 0.1831; neighbours 1 C at 1.16 Å
O ×2 at 0.3586 0.9437 0.4052
O ×2 at 0.6112 0.0564 0.1537; neighbours 1 H at 1.02 Å
Volume 187.1 Å³ per formula unit, formation energy 0.964 eV/atom